## Crystal structures (calculated, ±5 kJ/mol per atom)

MgNi2Bi4O12
Space group P2 (No. 3), 19 atoms in the conventional cell
Cell: a = 4.924 Å, b = 9.697 Å, c = 5.058 Å, β = 91.06 °
Mg ×1 at 0.5000 0.5139 0.5000
Ni ×1 at 0.5000 0.0112 0.0000
Ni ×1 at 0.0000 0.5164 0.5000
Bi ×1 at 0.5000 0.6895 0.0000
Bi ×1 at 0.5000 0.3368 0.0000
Bi ×1 at 0.0000 0.8434 0.5000
Bi ×1 at 0.0000 0.1766 0.5000
O ×2 at 0.7196 0.8445 0.8301
O ×2 at 0.7079 0.1758 0.8407
O ×2 at 0.7160 0.5196 0.8265
O ×2 at 0.7835 0.9989 0.3152
O ×2 at 0.7654 0.6689 0.3463
O ×2 at 0.7502 0.3734 0.3357
Volume 241.5 Å³ per formula unit, formation energy -2028 kJ/mol

Ce2Pt8P
Space group Amm2 (No. 38), 22 atoms in the conventional cell
Cell: a = 4.249 Å, b = 17.265 Å, c = 5.380 Å
Ce ×4 at 0.0000 0.3766 0.0058
P ×2 at 0.5000 0.0000 0.7725
Pt ×4 at 0.5000 0.3900 0.5001
Pt ×4 at 0.5000 0.2472 0.2633
Pt ×4 at 0.0000 0.2991 0.5074
Pt ×2 at 0.0000 0.0000 0.9979
Pt ×2 at 0.5000 0.0000 0.3627
Volume 197.3 Å³ per formula unit, formation energy -945 kJ/mol

SrLaZn2
Space group Fm-3m (No. 225), 16 atoms in the conventional cell
Cell: a = 7.617 Å
Sr ×4 at 0.0000 0.5000 0.5000
La ×4 at 0.0000 0.5000 0.0000
Zn ×8 at 0.2500 0.2500 0.7500
Volume 110.5 Å³ per formula unit, formation energy -82 kJ/mol

LiMn2O3
Space group C2 (No. 5), 48 atoms in the conventional cell
Cell: a = 5.379 Å, b = 8.755 Å, c = 9.902 Å, β = 96.77 °
Li ×2 at 0.5000 0.9106 0.5000
Li ×2 at 0.5000 0.0812 0.0000
Li ×2 at 0.5000 0.2553 0.5000
Li ×2 at 0.5000 0.7619 0.0000
Mn ×4 at 0.2523 0.0838 0.2512
Mn ×4 at 0.7453 0.2501 0.2506
Mn ×2 at 0.5000 0.5819 0.5000
Mn ×2 at 0.5000 0.4198 0.0000
Mn ×4 at 0.2586 0.9148 0.7484
O ×4 at 0.1252 0.9052 0.3693
O ×4 at 0.1529 0.0814 0.8629
O ×4 at 0.3762 0.7606 0.6302
O ×4 at 0.3606 0.2626 0.1329
O ×4 at 0.3567 0.0828 0.6348
O ×4 at 0.3590 0.9033 0.1306
Volume 57.9 Å³ per formula unit, formation energy -1224 kJ/mol

Rb2NaFeF6
Space group Fm-3m (No. 225), 40 atoms in the conventional cell
Cell: a = 8.391 Å
Rb ×8 at 0.2500 0.2500 0.7500
Na ×4 at 0.0000 0.5000 0.0000
Fe ×4 at 0.5000 0.5000 0.0000
F ×24 at 0.0000 0.7697 0.0000
Volume 147.7 Å³ per formula unit, formation energy -2861 kJ/mol

TiIr2Zn
Space group Fm-3m (No. 225), 16 atoms in the conventional cell
Cell: a = 6.070 Å
Ti ×4 at 0.0000 0.5000 0.0000
Zn ×4 at 0.5000 0.5000 0.0000
Ir ×8 at 0.7500 0.2500 0.7500
Volume 55.9 Å³ per formula unit, formation energy -277 kJ/mol

YbRh3B2
Space group P6/mmm (No. 191), 6 atoms in the conventional cell
Cell: a = 5.493 Å, c = 2.940 Å
Yb ×1 at 0.0000 0.0000 0.5000; neighbours 2 Yb at 2.94 Å, 12 Rh at 3.12 Å, 6 B at 3.17 Å
B ×2 at 0.3333 0.6667 0.5000; neighbours 6 Rh at 2.16 Å, 3 Yb at 3.17 Å
Rh ×3 at 0.5000 0.5000 0.0000; neighbours 4 B at 2.16 Å, 6 Rh at 2.75–2.94 Å, 4 Yb at 3.12 Å
Volume 76.8 Å³ per formula unit, formation energy -358 kJ/mol
Same arrangement of atoms: TbIr3B2, PuRh3B2, NdIr3B2, SmIr3B2

---

MnB4O7
Space group Pbca (No. 61), 96 atoms in the conventional cell
Cell: a = 8.038 Å, b = 8.590 Å, c = 13.975 Å
Mn ×8 at 0.1152 0.1059 0.3884; neighbours 5 O at 2.08–2.39 Å
B ×8 at 0.6929 0.1323 0.4612; neighbours 3 O at 1.34–1.38 Å
B ×8 at 0.4924 0.0637 0.3376; neighbours 4 O at 1.44–1.53 Å
B ×8 at 0.5324 0.3271 0.2650; neighbours 3 O at 1.35–1.38 Å
B ×8 at 0.4414 0.2885 0.4336; neighbours 4 O at 1.44–1.49 Å
O ×8 at 0.6474 0.0390 0.3888; neighbours 2 B at 1.34–1.45 Å
O ×8 at 0.5921 0.2532 0.4903; neighbours 2 B at 1.38–1.48 Å, 1 Mn at 2.09 Å
O ×8 at 0.5325 0.1681 0.2522; neighbours 2 B at 1.38–1.53 Å, 1 Mn at 2.14 Å
O ×8 at 0.4876 0.3892 0.3514; neighbours 2 B at 1.37–1.49 Å, 1 Mn at 2.10 Å
O ×8 at 0.3427 0.3905 0.4938; neighbours 2 B at 1.37–1.45 Å, 1 Mn at 2.39 Å
O ×8 at 0.3700 0.1469 0.3971; neighbours 2 B at 1.44–1.47 Å, 1 Mn at 2.08 Å
O ×8 at 0.0785 0.4171 0.3096; neighbours 2 B at 1.35–1.44 Å
Volume 120.6 Å³ per formula unit, formation energy -3079 kJ/mol

---

Ca2CoSi2O7
Space group P2_12_12 (No. 18), 216 atoms in the conventional cell
Cell: a = 23.401 Å, b = 23.455 Å, c = 5.013 Å
Ca ×4 at 0.9466 0.1078 0.0013; neighbours 8 O at 2.38–2.85 Å
Ca ×4 at 0.6080 0.1151 0.9887; neighbours 8 O at 2.38–2.93 Å
Ca ×4 at 0.7749 0.0551 0.0015; neighbours 8 O at 2.39–2.84 Å
Ca ×4 at 0.8890 0.2752 0.0129; neighbours 8 O at 2.36–2.87 Å
Ca ×4 at 0.5490 0.2674 0.9763; neighbours 7 O at 2.29–3.00 Å
Ca ×4 at 0.7360 0.2149 0.0225; neighbours 7 O at 2.31–3.04 Å
Ca ×4 at 0.9479 0.4411 0.0218; neighbours 8 O at 2.38–2.89 Å
Ca ×4 at 0.6010 0.4512 0.0139; neighbours 7 O at 2.29–3.14 Å
Ca ×4 at 0.7884 0.4031 0.9946; neighbours 7 O at 2.31–3.14 Å
Co ×2 at 0.0000 0.0000 0.4945; neighbours 4 O at 1.94 Å
Co ×4 at 0.6637 0.0071 0.5090; neighbours 4 O at 1.94–1.96 Å
Co ×4 at 0.8389 0.1632 0.5103; neighbours 4 O at 1.95 Å
Co ×4 at 0.9978 0.3336 0.5094; neighbours 4 O at 1.94 Å
Co ×4 at 0.6698 0.3348 0.5046; neighbours 4 O at 1.94 Å
Si ×4 at 0.8791 0.0416 0.4290; neighbours 4 O at 1.59–1.66 Å
Si ×4 at 0.5440 0.0492 0.4149; neighbours 4 O at 1.60–1.66 Å
Si ×4 at 0.7146 0.1265 0.5706; neighbours 4 O at 1.59–1.66 Å
Si ×4 at 0.9591 0.2120 0.5746; neighbours 4 O at 1.60–1.66 Å
Si ×4 at 0.6180 0.2148 0.5440; neighbours 4 O at 1.60–1.67 Å
Si ×4 at 0.7903 0.2829 0.4602; neighbours 4 O at 1.60–1.67 Å
Si ×4 at 0.8771 0.3814 0.4454; neighbours 4 O at 1.59–1.66 Å
Si ×4 at 0.5483 0.3828 0.4500; neighbours 4 O at 1.60–1.66 Å
Si ×4 at 0.7205 0.4556 0.5579; neighbours 4 O at 1.59–1.67 Å
O ×4 at 0.8353 0.9910 0.3183; neighbours 2 Si at 1.66 Å, 2 Ca at 2.42–2.60 Å
O ×4 at 0.0152 0.1741 0.6740; neighbours 2 Si at 1.66 Å, 2 Ca at 2.36–2.77 Å
O ×4 at 0.6740 0.1804 0.6724; neighbours 2 Si at 1.66 Å, 2 Ca at 2.42–2.69 Å
O ×4 at 0.8240 0.3401 0.3388; neighbours 2 Si at 1.66 Å, 2 Ca at 2.42–2.70 Å
O ×2 at 0.0000 0.5000 0.7053; neighbours 2 Si at 1.66 Å, 2 Ca at 2.43 Å
O ×4 at 0.8824 0.0419 0.7467; neighbours 1 Si at 1.59 Å, 3 Ca at 2.47–2.84 Å
O ×4 at 0.5418 0.0508 0.7329; neighbours 1 Si at 1.60 Å, 3 Ca at 2.51–2.86 Å
O ×4 at 0.7191 0.1249 0.2536; neighbours 1 Si at 1.59 Å, 3 Ca at 2.44–2.93 Å
O ×4 at 0.9571 0.2159 0.2569; neighbours 1 Si at 1.60 Å, 3 Ca at 2.44–2.85 Å
O ×4 at 0.6140 0.2078 0.2279; neighbours 1 Si at 1.60 Å, 3 Ca at 2.42–3.04 Å
O ×4 at 0.7977 0.2780 0.7758; neighbours 1 Si at 1.60 Å, 3 Ca at 2.41–3.14 Å
O ×4 at 0.8791 0.3850 0.7629; neighbours 1 Si at 1.59 Å, 3 Ca at 2.45–2.87 Å
O ×4 at 0.5408 0.3868 0.7659; neighbours 1 Si at 1.60 Å, 3 Ca at 2.41–3.00 Å
O ×4 at 0.7255 0.4627 0.2425; neighbours 1 Si at 1.59 Å, 3 Ca at 2.38–3.14 Å
O ×4 at 0.9373 0.0246 0.2699; neighbours 1 Si at 1.63 Å, 1 Co at 1.94 Å, 2 Ca at 2.38–2.41 Å
O ×4 at 0.8571 0.0988 0.2790; neighbours 1 Si at 1.62 Å, 1 Co at 1.95 Å, 2 Ca at 2.52–2.59 Å
O ×4 at 0.6039 0.0337 0.2724; neighbours 1 Si at 1.62 Å, 1 Co at 1.94 Å, 2 Ca at 2.38–2.89 Å
O ×4 at 0.5208 0.1050 0.2552; neighbours 1 Si at 1.63 Å, 1 Co at 1.94 Å, 2 Ca at 2.45 Å
O ×4 at 0.7741 0.1389 0.7291; neighbours 1 Si at 1.63 Å, 1 Co at 1.96 Å, 2 Ca at 2.39–2.48 Å
O ×4 at 0.6870 0.0721 0.7246; neighbours 1 Si at 1.63 Å, 1 Co at 1.95 Å, 2 Ca at 2.49–2.51 Å
O ×4 at 0.9054 0.1826 0.7262; neighbours 1 Si at 1.62 Å, 1 Co at 1.95 Å, 2 Ca at 2.43–2.63 Å
O ×4 at 0.9701 0.2715 0.7333; neighbours 1 Si at 1.63 Å, 1 Co at 1.95 Å, 2 Ca at 2.36–2.52 Å
O ×4 at 0.5645 0.1851 0.7044; neighbours 1 Si at 1.64 Å, 1 Co at 1.94 Å, 2 Ca at 2.39 Å
O ×4 at 0.6205 0.2781 0.6677; neighbours 1 Si at 1.61 Å, 1 Co at 1.94 Å, 1 Ca at 2.29 Å
O ×4 at 0.7266 0.2855 0.3393; neighbours 1 Si at 1.61 Å, 1 Co at 1.95 Å, 1 Ca at 2.31 Å
O ×4 at 0.8205 0.2305 0.2966; neighbours 1 Si at 1.64 Å, 1 Co at 1.96 Å, 2 Ca at 2.39–2.44 Å
O ×4 at 0.9323 0.3554 0.2911; neighbours 1 Si at 1.63 Å, 1 Co at 1.95 Å, 2 Ca at 2.45–2.55 Å
O ×4 at 0.8640 0.4410 0.2900; neighbours 1 Si at 1.63 Å, 1 Co at 1.96 Å, 2 Ca at 2.38–2.47 Å
O ×4 at 0.6125 0.3822 0.3328; neighbours 1 Si at 1.61 Å, 1 Co at 1.94 Å, 1 Ca at 2.29 Å
O ×4 at 0.5175 0.4345 0.2835; neighbours 1 Si at 1.64 Å, 1 Co at 1.94 Å, 2 Ca at 2.40 Å
O ×4 at 0.7731 0.4853 0.7224; neighbours 1 Si at 1.64 Å, 1 Co at 1.95 Å, 2 Ca at 2.39–2.42 Å
O ×4 at 0.7170 0.3921 0.6798; neighbours 1 Si at 1.61 Å, 1 Co at 1.95 Å, 1 Ca at 2.31 Å
Volume 152.9 Å³ per formula unit, formation energy -3518 kJ/mol

---

Sr9Cr5O18
Space group Cmc2_1 (No. 36), 128 atoms in the conventional cell
Cell: a = 29.978 Å, b = 5.362 Å, c = 10.733 Å
Sr ×8 at 0.2954 0.5002 0.7483; neighbours 9 O at 2.47–2.70 Å
Sr ×8 at 0.2937 0.0003 0.9980; neighbours 9 O at 2.46–2.70 Å
Sr ×8 at 0.4157 0.5043 0.7479; neighbours 9 O at 2.58–3.06 Å
Sr ×8 at 0.4153 0.0008 0.0003; neighbours 9 O at 2.58–3.08 Å
Sr ×4 at 0.5000 0.4998 0.5037; neighbours 6 O at 2.34–2.84 Å
Cr ×8 at 0.3490 0.0002 0.7481; neighbours 5 O at 1.85 Å
Cr ×8 at 0.3551 0.5006 0.9981; neighbours 6 O at 1.96–2.01 Å
Cr ×4 at 0.5000 0.9353 0.2824; neighbours 4 O at 1.77–1.80 Å
O ×8 at 0.3563 0.7576 0.6270; neighbours 2 Cr at 1.85–1.96 Å, 4 Sr at 2.58–2.67 Å
O ×8 at 0.3568 0.2425 0.6275; neighbours 2 Cr at 1.85–1.96 Å, 4 Sr at 2.58–2.68 Å
O ×8 at 0.3571 0.7586 0.8692; neighbours 2 Cr at 1.85–1.96 Å, 4 Sr at 2.58–2.68 Å
O ×8 at 0.3579 0.2425 0.8689; neighbours 2 Cr at 1.85–1.96 Å, 4 Sr at 2.58–2.70 Å
O ×8 at 0.4221 0.5035 0.9995; neighbours 1 Cr at 2.01 Å, 5 Sr at 2.34–2.71 Å
O ×8 at 0.2129 0.4983 0.2489; neighbours 1 Cr at 1.86 Å, 5 Sr at 2.47–2.70 Å
O ×8 at 0.2884 0.4999 0.9972; neighbours 1 Cr at 2.00 Å, 5 Sr at 2.46–2.70 Å
O ×8 at 0.4472 0.9623 0.7285; neighbours 1 Cr at 1.77 Å, 4 Sr at 2.64–3.08 Å
O ×4 at 0.0000 0.5182 0.9480; neighbours 1 Cr at 1.79 Å, 4 Sr at 2.60–2.84 Å
O ×4 at 0.5000 0.3976 0.7607; neighbours 1 Cr at 1.80 Å, 4 Sr at 2.59–2.81 Å
Volume 431.3 Å³ per formula unit, formation energy -8681 kJ/mol

---

Fe3C7O19
Space group P-1 (No. 2), 58 atoms in the conventional cell
Cell: a = 8.436 Å, b = 9.636 Å, c = 11.034 Å, α = 95.65 °, β = 90.08 °, γ = 107.90 °
Fe ×2 at 0.9573 0.3098 0.8130; neighbours 6 O at 1.89–2.46 Å
Fe ×2 at 0.0543 0.0718 0.6215; neighbours 5 O at 1.88–2.13 Å
Fe ×2 at 0.1313 0.0976 0.9252; neighbours 6 O at 1.92–2.14 Å
C ×2 at 0.3627 0.0703 0.7225; neighbours 2 O at 1.22–1.25 Å
C ×2 at 0.7344 0.2693 0.0393; neighbours 2 O at 1.15–1.17 Å
C ×2 at 0.6427 0.9219 0.8118; neighbours 2 O at 1.16 Å
C ×2 at 0.2828 0.4128 0.9392; neighbours 2 O at 1.22–1.24 Å
C ×2 at 0.1675 0.4594 0.5705; neighbours 2 O at 1.16 Å
C ×2 at 0.7912 0.5633 0.7847; neighbours 2 O at 1.15–1.17 Å
C ×2 at 0.6787 0.2104 0.5774; neighbours 2 O at 1.15–1.17 Å
O ×2 at 0.9083 0.5246 0.7975; neighbours 1 C at 1.17 Å, 1 Fe at 2.25 Å
O ×2 at 0.7468 0.2732 0.9336; neighbours 1 C at 1.17 Å, 1 Fe at 2.18 Å
O ×2 at 0.0698 0.1268 0.4390; neighbours 1 O at 1.49 Å, 2 Fe at 1.93–2.13 Å
O ×2 at 0.6193 0.9294 0.9157; neighbours 1 C at 1.16 Å
O ×2 at 0.2970 0.1020 0.6323; neighbours 1 C at 1.25 Å, 1 Fe at 1.98 Å
O ×2 at 0.1659 0.4366 0.6721; neighbours 1 C at 1.16 Å, 1 Fe at 2.46 Å
O ×2 at 0.7156 0.2678 0.1421; neighbours 1 C at 1.15 Å
O ×2 at 0.6154 0.1790 0.4821; neighbours 1 C at 1.15 Å
O ×2 at 0.9603 0.1805 0.5248; neighbours 1 O at 1.49 Å, 1 Fe at 1.89 Å
O ×2 at 0.0255 0.1403 0.7825; neighbours 3 Fe at 1.88–1.95 Å
O ×2 at 0.6642 0.9154 0.7081; neighbours 1 C at 1.16 Å
O ×2 at 0.9261 0.1037 0.0282; neighbours 1 O at 1.47 Å, 2 Fe at 1.97–2.08 Å
O ×2 at 0.3263 0.3022 0.9285; neighbours 1 C at 1.22 Å, 1 Fe at 2.14 Å
O ×2 at 0.1738 0.4876 0.4708; neighbours 1 C at 1.16 Å
O ×2 at 0.3172 0.0395 0.8241; neighbours 1 C at 1.22 Å, 1 Fe at 2.11 Å
O ×2 at 0.6730 0.5957 0.7693; neighbours 1 C at 1.15 Å
O ×2 at 0.7373 0.2459 0.6763; neighbours 1 C at 1.17 Å, 1 Fe at 2.28 Å
O ×2 at 0.1464 0.4355 0.9282; neighbours 1 C at 1.24 Å, 1 Fe at 2.03 Å
O ×2 at 0.0929 0.1739 0.0863; neighbours 1 O at 1.47 Å, 1 Fe at 1.92 Å
Volume 424.4 Å³ per formula unit, formation energy -3001 kJ/mol

---

Ag4Al
Space group R-3m (No. 166), 15 atoms in the conventional cell
Cell: a = 2.886 Å, c = 34.382 Å
Al ×3 at 0.6667 0.3333 0.3333; neighbours 6 Ag at 2.76 Å, 6 Al at 2.89 Å
Ag ×6 at 0.0000 0.0000 0.6025; neighbours 3 Al at 2.76 Å, 9 Ag at 2.88 Å
Ag ×6 at 0.6667 0.3333 0.5341; neighbours 12 Ag at 2.88 Å
Volume 82.7 Å³ per formula unit, formation energy -6 kJ/mol
Same arrangement of atoms: CrPt4, RuNi4, Au4Hg, WPd4